Relaxed crystal structures (calculated, ±0.03 eV/atom)

Na7Mg2Zn2P3S3O24
Space group P1 (No. 1), 123 atoms in the conventional cell
Cell: a = 8.854 Å, b = 8.855 Å, c = 21.240 Å, α = 89.66 °, β = 89.72 °, γ = 60.01 °
Na: neighbours 6 to 9 O at 2.30–3.05 Å
Mg: neighbours 6 O at 1.96–2.24 Å
Zn: neighbours 5 to 6 O at 1.93–2.33 Å
P: neighbours 4 O at 1.52–1.57 Å
S: neighbours 4 O at 1.45–1.49 Å
O: neighbours 0 to 1 P at 1.52–1.57 Å, 0 to 1 Mg at 1.96–2.24 Å, 0 to 3 Na at 2.30–3.05 Å, 0 to 1 S at 1.45–1.49 Å, 0 to 1 Zn at 1.93–2.33 Å
Volume 480.8 Å³ per formula unit, formation energy -2.321 eV/atom

Na5Mg3ZrP3S3O24
Space group P1 (No. 1), 117 atoms in the conventional cell
Cell: a = 8.799 Å, b = 8.800 Å, c = 21.781 Å, α = 89.78 °, β = 89.98 °, γ = 60.14 °
Na: neighbours 4 to 8 O at 2.22–3.03 Å
Mg: neighbours 6 O at 1.92–2.31 Å
Zr: neighbours 6 O at 1.97–2.17 Å
P: neighbours 4 O at 1.49–1.60 Å
S: neighbours 4 O at 1.44–1.51 Å
O: neighbours 0 to 1 S at 1.44–1.51 Å, 0 to 1 Mg at 1.92–2.31 Å, 0 to 3 Na at 2.22–3.03 Å, 0 to 1 P at 1.49–1.60 Å, 0 to 1 Zr at 1.97–2.17 Å
Volume 487.6 Å³ per formula unit, formation energy -2.519 eV/atom

Na3Mg2Zr2P3S3O24
Space group P1 (No. 1), 111 atoms in the conventional cell
Cell: a = 8.743 Å, b = 8.749 Å, c = 22.136 Å, α = 89.72 °, β = 89.97 °, γ = 60.06 °
Na: neighbours 6 to 8 O at 2.29–2.96 Å
Mg: neighbours 6 O at 1.94–2.25 Å
Zr: neighbours 6 O at 1.97–2.23 Å
P: neighbours 4 O at 1.48–1.56 Å
S: neighbours 4 O at 1.44–1.50 Å
O: neighbours 0 to 1 P at 1.48–1.56 Å, 0 to 1 Mg at 1.94–2.25 Å, 0 to 2 Na at 2.29–2.96 Å, 0 to 1 Zr at 1.97–2.23 Å, 0 to 1 S at 1.44–1.50 Å
Volume 489.1 Å³ per formula unit, formation energy -2.582 eV/atom

Na5Mg2Zr2P5SO24
Space group P1 (No. 1), 117 atoms in the conventional cell
Cell: a = 8.856 Å, b = 8.862 Å, c = 21.867 Å, α = 89.96 °, β = 89.81 °, γ = 60.08 °
Na: neighbours 6 to 8 O at 2.28–3.05 Å
Mg: neighbours 6 O at 1.97–2.27 Å
Zr: neighbours 6 O at 1.96–2.25 Å
P: neighbours 4 O at 1.49–1.58 Å
S: neighbours 4 O at 1.44–1.50 Å
O: neighbours 0 to 1 S at 1.44–1.50 Å, 0 to 1 Mg at 1.97–2.27 Å, 0 to 3 Na at 2.28–3.05 Å, 0 to 1 P at 1.49–1.58 Å, 0 to 1 Zr at 1.96–2.25 Å
Volume 495.8 Å³ per formula unit, formation energy -2.767 eV/atom

Na7Mg3ZrP5SO24
Space group P1 (No. 1), 123 atoms in the conventional cell
Cell: a = 8.905 Å, b = 8.906 Å, c = 21.538 Å, α = 90.32 °, β = 90.26 °, γ = 119.93 °
Na: neighbours 5 to 9 O at 2.26–3.05 Å
Mg: neighbours 6 O at 1.96–2.46 Å
Zr: neighbours 6 O at 1.99–2.17 Å
P: neighbours 4 O at 1.50–1.59 Å
S: neighbours 4 O at 1.45–1.50 Å
O: neighbours 0 to 1 P at 1.50–1.59 Å, 0 to 1 Mg at 1.96–2.46 Å, 1 to 3 Na at 2.26–3.05 Å, 0 to 1 S at 1.45–1.50 Å, 0 to 1 Zr at 1.99–2.17 Å
Volume 493.4 Å³ per formula unit, formation energy -2.709 eV/atom

NaMg2Zr2PS5O24
Space group P1 (No. 1), 105 atoms in the conventional cell
Cell: a = 8.678 Å, b = 8.684 Å, c = 22.157 Å, α = 89.87 °, β = 89.97 °, γ = 60.22 °
Na: neighbours 6 O at 2.33–2.73 Å
Mg: neighbours 6 O at 1.92–2.15 Å
Zr: neighbours 6 O at 1.96–2.15 Å
P: neighbours 4 O at 1.48–1.59 Å
S: neighbours 4 O at 1.43–1.51 Å
O: neighbours 0 to 1 P at 1.48–1.59 Å, 0 to 1 Zr at 1.96–2.15 Å, 0 to 1 S at 1.43–1.51 Å, 0 to 1 Mg at 1.92–2.15 Å, 0 to 1 Na at 2.33–2.73 Å
Volume 483.1 Å³ per formula unit, formation energy -2.333 eV/atom

Mixtures of solids and their lowest-energy products at 0 K

Na2S + Cd: no products of lower energy found
PmI3 + La -> LaI2 + PmI   -0.86 ± 0.1 eV
3 PdS2 + 4 Sc -> 3 Pd + 2 Sc2S3   -19.22 ± 0.4 eV
AcBr3 + TbBr3: no products of lower energy found
NaCl + Pd: no products of lower energy found
EuCl3 + TbCl3: no products of lower energy found
SnSe2 + In2Se3: no products of lower energy found
OsTe2 + 2 Mn -> Os + 2 MnTe   -1.85 ± 0.19 eV
CaBr2 + FeBr3: no products of lower energy found
AuBr3 + In -> Au + InBr3   -3.54 ± 0.1 eV

Solid-state reactions, energies at 0 K

3 Na2S + Lu2Te3 ⟶ 3 Na2Te + Lu2S3   -216 ± 40 kJ/mol
3 Cs2O + Nd2Se3 ⟶ 3 Cs2Se + Nd2O3   -847 ± 40 kJ/mol

Relaxed crystal structures (±0.7 kcal/mol per atom)

Na2S5
Space group Pnma (No. 62), 28 atoms in the conventional cell
Cell: a = 7.555 Å, b = 14.355 Å, c = 5.803 Å
Na ×4; neighbours 7 S at 2.82–2.99 Å
Na ×4; neighbours 6 S at 2.85–2.98 Å
S ×8; neighbours 2 S at 2.07 Å, 2 Na at 2.98 Å
S ×4; neighbours 2 S at 2.07 Å, 1 Na at 2.90 Å
S ×8; neighbours 1 S at 2.07 Å, 4 Na at 2.82–2.96 Å
Volume 157.3 Å³ per formula unit, formation energy -102 kcal/mol

NaSbS2
Space group C2/c (No. 15), 16 atoms in the conventional cell
Cell: a = 8.203 Å, b = 8.160 Å, c = 6.797 Å, β = 124.53 °
Na ×4; neighbours 6 S at 2.89–2.92 Å
Sb ×4; neighbours 4 S at 2.44–2.75 Å
S ×8; neighbours 2 Sb at 2.44–2.75 Å, 3 Na at 2.89–2.92 Å
Volume 93.7 Å³ per formula unit, formation energy -74 kcal/mol

NaSbS2
Space group Pm (No. 6), 4 atoms in the conventional cell
Cell: a = 4.144 Å, b = 3.880 Å, c = 5.831 Å, β = 91.61 °
Na ×1; neighbours 6 S at 2.85–2.97 Å
Sb ×1; neighbours 3 S at 2.36–2.58 Å
S ×1; neighbours 2 Sb at 2.58 Å, 2 Na at 2.88–2.97 Å
S ×1; neighbours 1 Sb at 2.36 Å, 4 Na at 2.85 Å
Volume 93.7 Å³ per formula unit, formation energy -71 kcal/mol

NaSbS2
Space group C2/c (No. 15), 16 atoms in the conventional cell
Cell: a = 8.210 Å, b = 8.170 Å, c = 6.804 Å, β = 124.61 °
Na ×4; neighbours 6 S at 2.89–2.93 Å
Sb ×4; neighbours 4 S at 2.44–2.75 Å
S ×8; neighbours 2 Sb at 2.44–2.75 Å, 3 Na at 2.89–2.93 Å
Volume 93.9 Å³ per formula unit, formation energy -74 kcal/mol

Solid-state reactions, energies at 0 K

3 Na2S + 2 NdBr3 = 6 NaBr + Nd2S3
Formation energies (kcal/mol): Na2S -89; NdBr3 -201; NaBr -85; Nd2S3 -279.
ΔE = 6×(-85) + 1×(-279) − 3×(-89) − 2×(-201) = -120 ± 9 kcal/mol

Li2S + 2 NaF = 2 LiF + Na2S
Formation energies (kcal/mol): Li2S -106.9; NaF -137.7; LiF -148.1; Na2S -88.8.
ΔE = 2×(-148.1) + 1×(-88.8) − 1×(-106.9) − 2×(-137.7) ≈ -3 ± 4 kcal/mol

3 MgBr2 + 2 YCl3 = 3 MgCl2 + 2 YBr3
Formation energies (kcal/mol): MgBr2 -122.4; YCl3 -243.3; MgCl2 -153.8; YBr3 -199.3.
ΔE = 3×(-153.8) + 2×(-199.3) − 3×(-122.4) − 2×(-243.3) ≈ -6 ± 3 kcal/mol

2 KF + CdBr2 = 2 KBr + CdF2
Formation energies (kcal/mol): KF -135.8; CdBr2 -73.0; KBr -92.5; CdF2 -168.6.
ΔE = 2×(-92.5) + 1×(-168.6) − 2×(-135.8) − 1×(-73.0) ≈ -9 ± 1.2 kcal/mol

2 CsCl + CdTe = Cs2Te + CdCl2
Formation energies (kcal/mol): CsCl -106; CdTe -25; Cs2Te -85; CdCl2 -94.
ΔE = 1×(-85) + 1×(-94) − 2×(-106) − 1×(-25) = 58 ± 4 kcal/mol

3 RbF + AlI3 = 3 RbI + AlF3
Formation energies (kcal/mol): RbF -133.3; AlI3 -72.4; RbI -79.7; AlF3 -362.1.
ΔE = 3×(-79.7) + 1×(-362.1) − 3×(-133.3) − 1×(-72.4) ≈ -129 ± 1.7 kcal/mol

NaSO4 polymorphs (±7 meV/atom)

A) P-1, 75.0 Å³ per formula unit, relative energy 0 meV/atom
   Na: 6 O at 2.33–2.56 Å
   S: 4 O at 1.44–1.64 Å
   O: 1 S at 1.44–1.64 Å, 0 to 2 Na at 2.33–2.56 Å, 0 to 1 O at 1.47 Å

B) P-1, 79.4 Å³ per formula unit, relative energy 148 meV/atom
   Na: 6 to 7 O at 2.34–2.69 Å
   S: 4 O at 1.44–1.50 Å
   O: 1 S at 1.44–1.50 Å, 1 to 3 Na at 2.34–2.69 Å